Relaxed crystal structures (computed, from a machine-learned potential, ±0.7 kcal/mol per atom)

### K2CoCl4
Space group Pna2_1 (No. 33), 84 atoms in the conventional cell
Cell: a = 26.519 Å, b = 12.216 Å, c = 7.168 Å
K ×4 at 0.9574 0.9183 0.2150; neighbours 8 Cl at 3.10–3.95 Å
K ×4 at 0.6197 0.9200 0.2268; neighbours 7 Cl at 3.05–3.99 Å
K ×4 at 0.2904 0.9201 0.2798; neighbours 6 Cl at 3.06–3.26 Å
K ×4 at 0.9999 0.3100 0.1994; neighbours 8 Cl at 3.10–3.34 Å
K ×4 at 0.6677 0.3108 0.2820; neighbours 8 Cl at 3.13–3.41 Å
K ×4 at 0.3334 0.3151 0.2666; neighbours 8 Cl at 3.07–3.40 Å
Co ×4 at 0.9287 0.5795 0.2436; neighbours 4 Cl at 2.25–2.29 Å
Co ×4 at 0.5964 0.5838 0.2203; neighbours 4 Cl at 2.24–2.28 Å
Co ×4 at 0.2592 0.5843 0.2682; neighbours 4 Cl at 2.25–2.29 Å
Cl ×4 at 0.0090 0.5502 0.3331; neighbours 1 Co at 2.25 Å, 3 K at 3.05–3.14 Å
Cl ×4 at 0.6792 0.5581 0.1736; neighbours 1 Co at 2.24 Å, 3 K at 3.06–3.32 Å
Cl ×4 at 0.3410 0.5659 0.1886; neighbours 1 Co at 2.25 Å, 3 K at 3.10–3.29 Å
Cl ×4 at 0.8857 0.4240 0.1701; neighbours 1 Co at 2.28 Å, 5 K at 3.18–3.99 Å
Cl ×4 at 0.5545 0.4241 0.1656; neighbours 1 Co at 2.28 Å, 5 K at 3.21–3.95 Å
Cl ×4 at 0.2177 0.4263 0.3401; neighbours 1 Co at 2.28 Å, 4 K at 3.16–3.40 Å
Cl ×4 at 0.9197 0.7051 0.0155; neighbours 1 Co at 2.25 Å, 3 K at 3.12–3.14 Å
Cl ×4 at 0.5675 0.7117 0.0172; neighbours 1 Co at 2.27 Å, 4 K at 3.13–3.61 Å
Cl ×4 at 0.2210 0.6396 0.9985; neighbours 1 Co at 2.29 Å, 4 K at 3.07–3.39 Å
Cl ×4 at 0.8894 0.6446 0.5060; neighbours 1 Co at 2.29 Å, 4 K at 3.18–3.29 Å
Cl ×4 at 0.5718 0.6421 0.5050; neighbours 1 Co at 2.26 Å, 4 K at 3.13–3.75 Å
Cl ×4 at 0.2456 0.7139 0.4874; neighbours 1 Co at 2.26 Å, 3 K at 3.14–3.16 Å
Volume 193.5 Å³ per formula unit, formation energy -286 kcal/mol

### KCoCl3
Space group R-3c (No. 167), 30 atoms in the conventional cell
Cell: a = 6.889 Å, c = 16.556 Å
K ×6 at 0.3333 0.6667 0.4167; neighbours 12 Cl at 3.09–3.80 Å
Co ×6 at 0.3333 0.6667 0.6667; neighbours 6 Cl at 2.45 Å
Cl ×18 at 0.6667 0.7820 0.0833; neighbours 2 Co at 2.45 Å, 4 K at 3.09–3.80 Å
Volume 113.4 Å³ per formula unit, formation energy -178 kcal/mol
Same arrangement of atoms: BaPrO3, TbGaO3, LaOsN3, PrTiO3